Relaxed crystal structures (calculated, ±0.03 eV/atom)

### Li4Fe3Sn2Nb3O16
Space group P1 (No. 1), 28 atoms in the conventional cell
Cell: a = 5.989 Å, b = 6.017 Å, c = 9.823 Å, α = 89.22 °, β = 89.83 °, γ = 60.32 °
Li ×1 at 0.6667 0.6649 0.0954; neighbours 4 O at 1.88–2.04 Å
Li ×1 at 0.0026 0.9945 0.0059; neighbours 4 O at 1.83–2.04 Å
Li ×1 at 0.0179 0.9669 0.5177; neighbours 4 O at 1.77–2.31 Å
Li ×1 at 0.3423 0.3168 0.6111; neighbours 4 O at 1.94–1.98 Å
Nb ×1 at 0.8259 0.3487 0.7816; neighbours 6 O at 1.94–2.07 Å
Nb ×1 at 0.6518 0.1790 0.2846; neighbours 6 O at 1.95–2.10 Å, 1 Nb at 2.84 Å
Nb ×1 at 0.1752 0.1846 0.2884; neighbours 6 O at 1.97–2.09 Å, 1 Fe at 2.81 Å, 1 Nb at 2.84 Å
Fe ×1 at 0.8286 0.8260 0.7887; neighbours 6 O at 2.05–2.20 Å
Fe ×1 at 0.3438 0.8261 0.7885; neighbours 6 O at 2.04–2.19 Å
Fe ×1 at 0.1614 0.6587 0.2867; neighbours 6 O at 2.07–2.18 Å, 1 Nb at 2.81 Å
Sn ×1 at 0.6571 0.6812 0.5143; neighbours 6 O at 2.03–2.12 Å
Sn ×1 at 0.3249 0.3467 0.9990; neighbours 6 O at 1.98–2.22 Å
O ×1 at 0.8249 0.8496 0.3990; neighbours 1 Li at 2.01 Å, 1 Nb at 2.04 Å, 1 Sn at 2.07 Å, 1 Fe at 2.08 Å
O ×1 at 0.5223 0.9553 0.6579; neighbours 1 Li at 1.94 Å, 1 Sn at 2.03 Å, 2 Fe at 2.04 Å
O ×1 at 0.6811 0.6349 0.9049; neighbours 1 Li at 1.88 Å, 1 Nb at 1.94 Å, 2 Fe at 2.09 Å
O ×1 at 0.9907 0.0172 0.6952; neighbours 1 Li at 1.77 Å, 1 Nb at 1.94 Å, 2 Fe at 2.05 Å
O ×1 at 0.9936 0.0156 0.1918; neighbours 1 Li at 1.83 Å, 2 Nb at 2.00–2.06 Å, 1 Fe at 2.07 Å
O ×1 at 0.3257 0.8543 0.3989; neighbours 1 Li at 2.00 Å, 1 Nb at 2.03 Å, 1 Sn at 2.06 Å, 1 Fe at 2.18 Å
O ×1 at 0.9690 0.5007 0.6500; neighbours 1 Li at 1.98 Å, 1 Nb at 1.99 Å, 1 Sn at 2.10 Å, 1 Fe at 2.20 Å
O ×1 at 0.5293 0.5000 0.6513; neighbours 1 Li at 1.97 Å, 1 Nb at 2.00 Å, 1 Sn at 2.09 Å, 1 Fe at 2.19 Å
O ×1 at 0.1575 0.6841 0.9058; neighbours 1 Li at 1.91 Å, 1 Sn at 1.98 Å, 2 Fe at 2.05 Å
O ×1 at 0.8289 0.3463 0.3945; neighbours 2 Nb at 2.09 Å, 1 Sn at 2.12 Å, 1 Li at 2.31 Å
O ×1 at 0.4844 0.4729 0.1608; neighbours 1 Nb at 1.95 Å, 1 Li at 2.04 Å, 1 Fe at 2.10 Å, 1 Sn at 2.19 Å
O ×1 at 0.0385 0.4672 0.1540; neighbours 1 Nb at 1.97 Å, 1 Li at 2.02 Å, 1 Fe at 2.11 Å, 1 Sn at 2.14 Å
O ×1 at 0.3454 0.3265 0.4110; neighbours 1 Li at 1.97 Å, 2 Nb at 2.02 Å, 1 Fe at 2.11 Å
O ×1 at 0.6643 0.1805 0.9016; neighbours 1 Sn at 2.01 Å, 1 Li at 2.04 Å, 1 Nb at 2.07 Å, 1 Fe at 2.17 Å
O ×1 at 0.4856 0.0339 0.1544; neighbours 1 Li at 2.02 Å, 2 Nb at 2.07–2.09 Å, 1 Sn at 2.22 Å
O ×1 at 0.1544 0.1797 0.8998; neighbours 1 Sn at 2.01 Å, 1 Li at 2.03 Å, 1 Nb at 2.06 Å, 1 Fe at 2.16 Å
Volume 307.5 Å³ per formula unit, formation energy -2.217 eV/atom

### Li4Sr4FeNb5O20
Space group P-1 (No. 2), 34 atoms in the conventional cell
Cell: a = 5.582 Å, b = 5.592 Å, c = 13.168 Å, α = 90.00 °, β = 102.08 °, γ = 90.02 °
Sr ×2 at 0.5628 0.0031 0.1518; neighbours 12 O at 2.53–3.07 Å
Sr ×2 at 0.0574 0.4992 0.1516; neighbours 12 O at 2.54–3.07 Å
Li ×2 at 0.4920 0.2504 0.4844; neighbours 5 O at 1.99–2.19 Å
Li ×2 at 0.0107 0.7372 0.5157; neighbours 5 O at 1.98–2.20 Å
Nb ×1 at 0.0000 0.0000 0.0000; neighbours 6 O at 1.97 Å
Nb ×2 at 0.8623 0.0033 0.6826; neighbours 6 O at 1.83–2.15 Å
Nb ×2 at 0.3670 0.4955 0.6890; neighbours 6 O at 1.87–2.09 Å
Fe ×1 at 0.5000 0.5000 0.0000; neighbours 6 O at 2.01 Å
O ×2 at 0.2627 0.2255 0.9869; neighbours 1 Nb at 1.97 Å, 1 Fe at 2.01 Å, 4 Sr at 2.58–3.07 Å
O ×2 at 0.9223 0.9546 0.8475; neighbours 2 Nb at 1.98–2.15 Å, 4 Sr at 2.54–3.06 Å
O ×2 at 0.6163 0.2520 0.7158; neighbours 2 Nb at 1.93–2.07 Å, 2 Sr at 2.61–2.64 Å
O ×2 at 0.7708 0.0340 0.5411; neighbours 1 Nb at 1.83 Å, 4 Li at 1.99–2.20 Å
O ×2 at 0.4103 0.2436 0.3147; neighbours 2 Nb at 1.92–2.06 Å, 1 Li at 2.19 Å, 2 Sr at 2.81–2.96 Å
O ×2 at 0.7671 0.2683 0.9856; neighbours 1 Nb at 1.97 Å, 1 Fe at 2.01 Å, 4 Sr at 2.58–3.06 Å
O ×2 at 0.2728 0.4681 0.5450; neighbours 1 Nb at 1.87 Å, 4 Li at 1.98–2.14 Å
O ×2 at 0.0858 0.7453 0.6841; neighbours 2 Nb at 1.90–2.09 Å, 1 Li at 2.17 Å, 2 Sr at 2.81–2.95 Å
O ×2 at 0.1127 0.2444 0.7146; neighbours 2 Nb at 1.92–2.07 Å, 2 Sr at 2.60–2.64 Å
O ×2 at 0.5846 0.4554 0.1547; neighbours 1 Fe at 2.01 Å, 1 Nb at 2.04 Å, 4 Sr at 2.53–3.07 Å
Volume 401.9 Å³ per formula unit, formation energy -2.928 eV/atom

### Li4FeNbTe2O12
Space group P1 (No. 1), 20 atoms in the conventional cell
Cell: a = 5.061 Å, b = 5.358 Å, c = 7.377 Å, α = 85.65 °, β = 89.89 °, γ = 89.95 °
Li ×1 at 0.9968 0.5737 0.2688; neighbours 6 O at 1.91–2.47 Å
Li ×1 at 0.5041 0.0531 0.7959; neighbours 6 O at 1.92–2.43 Å
Li ×1 at 0.0018 0.6057 0.8077; neighbours 6 O at 1.98–2.16 Å
Li ×1 at 0.4985 0.9444 0.2160; neighbours 6 O at 1.90–2.44 Å
Nb ×1 at 0.4997 0.4977 0.5085; neighbours 6 O at 1.92–2.01 Å
Fe ×1 at 0.0001 0.0208 0.0021; neighbours 6 O at 1.94–2.09 Å
Te ×1 at 0.0001 0.0057 0.4991; neighbours 6 O at 1.87–1.96 Å
Te ×1 at 0.4964 0.4990 0.0047; neighbours 6 O at 1.88–1.98 Å
O ×1 at 0.7005 0.8071 0.4306; neighbours 1 Te at 1.94 Å, 2 Li at 1.98–2.34 Å, 1 Nb at 1.99 Å
O ×1 at 0.8754 0.9845 0.7388; neighbours 1 Te at 1.87 Å, 2 Li at 1.97–2.15 Å, 1 Fe at 2.07 Å
O ×1 at 0.6675 0.1870 0.0532; neighbours 1 Te at 1.89 Å, 2 Li at 1.90–2.24 Å, 1 Fe at 1.95 Å
O ×1 at 0.8211 0.3112 0.4330; neighbours 1 Te at 1.90 Å, 1 Li at 1.99 Å, 1 Nb at 2.01 Å
O ×1 at 0.1979 0.3209 0.9293; neighbours 1 Te at 1.89 Å, 1 Fe at 1.94 Å, 2 Li at 1.98–2.37 Å
O ×1 at 0.6282 0.4912 0.7530; neighbours 1 Nb at 1.92 Å, 1 Te at 1.98 Å, 2 Li at 2.04–2.43 Å
O ×1 at 0.3743 0.5055 0.2505; neighbours 1 Te at 1.92 Å, 2 Li at 1.95–2.43 Å, 1 Nb at 2.01 Å
O ×1 at 0.8012 0.6821 0.0567; neighbours 1 Te at 1.88 Å, 3 Li at 1.91–2.44 Å, 1 Fe at 2.09 Å
O ×1 at 0.1849 0.6888 0.5596; neighbours 1 Nb at 1.94 Å, 1 Te at 1.96 Å, 2 Li at 2.07–2.47 Å
O ×1 at 0.3114 0.8002 0.9392; neighbours 1 Te at 1.90 Å, 3 Li at 1.92–2.43 Å, 1 Fe at 2.04 Å
O ×1 at 0.1254 0.9850 0.2602; neighbours 1 Te at 1.88 Å, 2 Li at 1.93–2.29 Å, 1 Fe at 2.00 Å
O ×1 at 0.3148 0.1790 0.5641; neighbours 1 Te at 1.92 Å, 1 Nb at 1.96 Å, 1 Li at 2.03 Å
Volume 199.5 Å³ per formula unit, formation energy -1.940 eV/atom

### Li4Fe3Nb2Te3O16
Space group P1 (No. 1), 28 atoms in the conventional cell
Cell: a = 6.351 Å, b = 6.439 Å, c = 9.769 Å, α = 89.50 °, β = 88.91 °, γ = 60.66 °
Li ×1 at 0.6784 0.6422 0.8880; neighbours 4 O at 1.96–2.38 Å
Li ×1 at 0.8677 0.9116 0.9739; neighbours 4 O at 1.85–2.13 Å
Li ×1 at 0.0026 0.9801 0.5020; neighbours 4 O at 1.88–2.40 Å
Li ×1 at 0.3523 0.3240 0.4132; neighbours 4 O at 2.02–2.28 Å
Nb ×1 at 0.6657 0.6578 0.5056; neighbours 6 O at 1.86–2.31 Å
Nb ×1 at 0.3553 0.3687 0.9883; neighbours 6 O at 1.83–2.26 Å
Fe ×1 at 0.8840 0.8096 0.2334; neighbours 5 O at 2.00–2.20 Å
Fe ×1 at 0.1665 0.6750 0.7147; neighbours 6 O at 1.93–2.43 Å
Fe ×1 at 0.6703 0.1793 0.7167; neighbours 6 O at 1.93–2.43 Å
Te ×1 at 0.3887 0.8748 0.1823; neighbours 3 O at 1.87–1.91 Å
Te ×1 at 0.8288 0.3417 0.2284; neighbours 5 O at 1.90–2.44 Å
Te ×1 at 0.1864 0.1841 0.7288; neighbours 3 O at 1.92–1.97 Å
O ×1 at 0.3487 0.7956 0.5703; neighbours 1 Nb at 1.86 Å, 1 Li at 2.04 Å, 1 Fe at 2.18 Å
O ×1 at 0.5580 0.4771 0.3524; neighbours 1 Te at 1.91 Å, 1 Li at 2.06 Å, 1 Nb at 2.22 Å
O ×1 at 0.6812 0.7590 0.0808; neighbours 1 Te at 1.89 Å, 2 Li at 2.04–2.13 Å, 1 Fe at 2.12 Å
O ×1 at 0.9779 0.0366 0.3128; neighbours 1 Li at 1.88 Å, 1 Te at 1.90 Å, 1 Fe at 2.00 Å
O ×1 at 0.9704 0.9748 0.8077; neighbours 1 Li at 1.85 Å, 2 Fe at 1.93 Å
O ×1 at 0.8053 0.3718 0.6012; neighbours 1 Nb at 1.86 Å, 1 Fe at 2.13 Å, 1 Li at 2.40 Å
O ×1 at 0.5288 0.9432 0.3347; neighbours 1 Te at 1.91 Å, 1 Fe at 2.20 Å, 1 Li at 2.27 Å, 1 Nb at 2.31 Å
O ×1 at 0.9600 0.4963 0.3480; neighbours 1 Te at 1.98 Å, 1 Fe at 2.14 Å, 1 Nb at 2.23 Å, 1 Li at 2.28 Å
O ×1 at 0.2163 0.1798 0.1071; neighbours 2 Te at 1.87–2.44 Å, 1 Nb at 2.14 Å
O ×1 at 0.8099 0.8267 0.5744; neighbours 1 Nb at 1.87 Å, 1 Li at 2.03 Å, 2 Fe at 2.43 Å
O ×1 at 0.0419 0.4548 0.8492; neighbours 1 Te at 1.92 Å, 1 Li at 2.04 Å, 1 Nb at 2.26 Å, 1 Fe at 2.32 Å
O ×1 at 0.4609 0.0607 0.8494; neighbours 1 Te at 1.94 Å, 1 Nb at 2.22 Å, 1 Fe at 2.22 Å, 1 Li at 2.38 Å
O ×1 at 0.3316 0.3413 0.6199; neighbours 1 Te at 1.97 Å, 1 Li at 2.02 Å, 2 Fe at 2.09–2.11 Å
O ×1 at 0.1504 0.6400 0.0831; neighbours 1 Nb at 1.83 Å, 1 Fe at 2.08 Å, 1 Li at 2.09 Å
O ×1 at 0.4768 0.4959 0.8531; neighbours 1 Nb at 1.89 Å, 1 Li at 1.96 Å, 2 Fe at 2.21–2.23 Å
O ×1 at 0.6348 0.1978 0.0884; neighbours 1 Nb at 1.86 Å, 1 Li at 2.03 Å, 1 Te at 2.33 Å
Volume 348.2 Å³ per formula unit, formation energy -1.837 eV/atom

* * *

Relaxed crystal structure

Li4Fe3Ti2Nb3O16
Space group P1 (No. 1), 28 atoms in the conventional cell
Cell: a = 5.957 Å, b = 5.972 Å, c = 9.646 Å, α = 88.96 °, β = 89.74 °, γ = 60.31 °
Li ×1 at 0.3348 0.3327 0.9020; neighbours 4 O at 1.87–2.02 Å
Li ×1 at 0.9959 0.0084 0.9961; neighbours 4 O at 1.80–2.05 Å
Li ×1 at 0.9903 0.0224 0.4836; neighbours 4 O at 1.78–2.14 Å
Li ×1 at 0.6615 0.6749 0.3926; neighbours 4 O at 1.90–1.98 Å
Ti ×1 at 0.3583 0.2948 0.4844; neighbours 6 O at 1.83–2.26 Å
Ti ×1 at 0.6705 0.6634 0.0068; neighbours 6 O at 1.83–2.22 Å
Nb ×1 at 0.1773 0.6413 0.2257; neighbours 6 O at 1.93–2.16 Å, 2 Fe at 2.81 Å
Nb ×1 at 0.3472 0.8161 0.7188; neighbours 6 O at 1.89–2.11 Å, 1 Nb at 2.86 Å
Nb ×1 at 0.8302 0.8117 0.7148; neighbours 6 O at 1.91–2.10 Å, 1 Fe at 2.77 Å, 1 Nb at 2.86 Å
Fe ×1 at 0.1675 0.1769 0.2088; neighbours 6 O at 2.02–2.20 Å, 1 Nb at 2.81 Å
Fe ×1 at 0.6548 0.1789 0.2090; neighbours 6 O at 2.02–2.20 Å, 1 Nb at 2.82 Å
Fe ×1 at 0.8424 0.3424 0.7087; neighbours 6 O at 2.05–2.20 Å, 1 Nb at 2.77 Å
O ×1 at 0.1788 0.1568 0.5961; neighbours 1 Ti at 1.95 Å, 1 Li at 2.00 Å, 1 Fe at 2.06 Å, 1 Nb at 2.11 Å
O ×1 at 0.4740 0.0508 0.3505; neighbours 1 Ti at 1.83 Å, 1 Li at 1.98 Å, 2 Fe at 2.09 Å
O ×1 at 0.3196 0.3621 0.0952; neighbours 1 Li at 1.87 Å, 1 Nb at 1.94 Å, 2 Fe at 2.05 Å
O ×1 at 0.0068 0.9846 0.3008; neighbours 1 Li at 1.78 Å, 1 Nb at 1.93 Å, 2 Fe at 2.02 Å
O ×1 at 0.0026 0.9919 0.8102; neighbours 1 Li at 1.80 Å, 2 Nb at 1.99–2.05 Å, 1 Fe at 2.05 Å
O ×1 at 0.6648 0.1537 0.5946; neighbours 1 Ti at 1.91 Å, 1 Li at 2.01 Å, 1 Nb at 2.10 Å, 1 Fe at 2.20 Å
O ×1 at 0.0342 0.4942 0.3536; neighbours 1 Nb at 1.93 Å, 1 Li at 1.97 Å, 1 Ti at 2.10 Å, 1 Fe at 2.18 Å
O ×1 at 0.4687 0.4956 0.3539; neighbours 1 Nb at 1.94 Å, 1 Li at 1.96 Å, 1 Ti at 2.04 Å, 1 Fe at 2.18 Å
O ×1 at 0.8288 0.3423 0.0893; neighbours 1 Ti at 1.83 Å, 1 Li at 1.97 Å, 2 Fe at 2.08–2.09 Å
O ×1 at 0.1643 0.6677 0.6013; neighbours 2 Nb at 2.05 Å, 1 Li at 2.14 Å, 1 Ti at 2.26 Å
O ×1 at 0.5169 0.5255 0.8392; neighbours 1 Nb at 1.89 Å, 1 Li at 2.02 Å, 1 Fe at 2.11 Å, 1 Ti at 2.22 Å
O ×1 at 0.9600 0.5340 0.8475; neighbours 1 Nb at 1.91 Å, 1 Li at 2.01 Å, 1 Fe at 2.11 Å, 1 Ti at 2.15 Å
O ×1 at 0.6521 0.6793 0.5896; neighbours 1 Li at 1.90 Å, 2 Nb at 2.02 Å, 1 Fe at 2.08 Å
O ×1 at 0.3471 0.8138 0.0943; neighbours 1 Ti at 1.88 Å, 1 Li at 2.05 Å, 1 Nb at 2.16 Å, 1 Fe at 2.20 Å
O ×1 at 0.5123 0.9686 0.8444; neighbours 1 Li at 1.98 Å, 2 Nb at 2.05–2.07 Å, 1 Ti at 2.21 Å
O ×1 at 0.8381 0.8152 0.0961; neighbours 1 Ti at 1.87 Å, 1 Li at 2.04 Å, 1 Nb at 2.15 Å, 1 Fe at 2.20 Å
Volume 298.1 Å³ per formula unit, formation energy -2.502 eV/atom